# Polymorphs of NaZnP3O9 (calculated, ±2 kcal/mol)

1) Pa-3, 175.5 Å³ per formula unit, energy above the lowest 0.0 kcal/mol
   Na: 6 O at 2.34–2.50 Å
   Zn: 6 O at 2.07 Å
   P: 4 O at 1.48–1.60 Å
   O: 1 to 2 P at 1.48–1.60 Å, 0 to 1 Zn at 2.07 Å, 0 to 1 Na at 2.34–2.50 Å

2) I-43d, 190.3 Å³ per formula unit, energy above the lowest 0.0 kcal/mol
   Na: 6 O at 2.43 Å
   Zn: 6 O at 2.08 Å
   P: 4 O at 1.48–1.60 Å
   O: 1 to 2 P at 1.48–1.60 Å, 0 to 1 Zn at 2.08 Å, 0 to 1 Na at 2.43 Å

3) Pbca, 179.8 Å³ per formula unit, energy above the lowest 1.1 kcal/mol
   Na: 6 O at 2.30–2.52 Å
   Zn: 6 O at 2.02–2.15 Å
   P: 4 O at 1.48–1.60 Å
   O: 1 to 2 P at 1.48–1.60 Å, 0 to 1 Zn at 2.02–2.15 Å, 0 to 1 Na at 2.30–2.52 Å